# Crystal structures (computed, ±1.2 kcal/mol per atom)

### KMnSb
Space group P4/nmm (No. 129), 6 atoms in the conventional cell, origin choice 2
Cell: a = 4.666 Å, c = 8.105 Å
K ×2 at 0.7500 0.7500 0.6493
Mn ×2 at 0.7500 0.2500 0.0000
Sb ×2 at 0.7500 0.7500 0.1962
Volume 88.2 Å³ per formula unit, formation energy -35 kcal/mol

### BaSrPrVO6
Space group P1 (No. 1), 40 atoms in the conventional cell
Cell: a = 8.238 Å, b = 8.293 Å, c = 8.389 Å, α = 90.05 °, β = 90.17 °, γ = 90.41 °
Ba ×1 at 0.9986 0.9987 0.9883
Ba ×1 at 0.4994 0.4999 0.5022
Ba ×1 at 0.9993 0.5010 0.0042
Ba ×1 at 0.0001 0.9962 0.4966
Sr ×1 at 0.5001 0.0000 0.4993
Sr ×1 at 0.9998 0.5014 0.4382
Sr ×1 at 0.4995 0.4876 0.0081
Sr ×1 at 0.5009 0.0010 0.9378
Pr ×1 at 0.7423 0.7554 0.2371
Pr ×1 at 0.2548 0.2423 0.2394
Pr ×1 at 0.7557 0.2571 0.7374
Pr ×1 at 0.2465 0.7414 0.7401
V ×1 at 0.2496 0.2541 0.7400
V ×1 at 0.7492 0.7443 0.7400
V ×1 at 0.2588 0.7554 0.2437
V ×1 at 0.7416 0.2430 0.2440
O ×1 at 0.2382 0.0196 0.7353
O ×1 at 0.7644 0.9830 0.7314
O ×1 at 0.2519 0.9693 0.2945
O ×1 at 0.7461 0.0310 0.2934
O ×1 at 0.0356 0.2592 0.7930
O ×1 at 0.9760 0.2511 0.2273
O ×1 at 0.9664 0.7415 0.7892
O ×1 at 0.0219 0.7499 0.2290
O ×1 at 0.2982 0.2208 0.9842
O ×1 at 0.2820 0.7740 0.0328
O ×1 at 0.7161 0.2272 0.0311
O ×1 at 0.7089 0.7853 0.9811
O ×1 at 0.2873 0.4676 0.7874
O ×1 at 0.7131 0.5331 0.7889
O ×1 at 0.2527 0.5192 0.2278
O ×1 at 0.7458 0.4823 0.2248
O ×1 at 0.4820 0.2225 0.7139
O ×1 at 0.5285 0.2547 0.2965
O ×1 at 0.5204 0.7806 0.7133
O ×1 at 0.4701 0.7482 0.3001
O ×1 at 0.2197 0.2783 0.5316
O ×1 at 0.2113 0.7117 0.4849
O ×1 at 0.7885 0.2901 0.4816
O ×1 at 0.7787 0.7205 0.5308
Volume 143.3 Å³ per formula unit, formation energy -711 kcal/mol

### CsH2CN5
Space group Pnma (No. 62), 36 atoms in the conventional cell
Cell: a = 7.885 Å, b = 6.900 Å, c = 8.974 Å
Cs ×4 at 0.5141 0.2500 0.3094
H ×8 at 0.8118 0.1273 0.5777
C ×4 at 0.7250 0.2500 0.7651
N ×4 at 0.7536 0.2500 0.6134
N ×8 at 0.6724 0.1555 0.9852
N ×8 at 0.7057 0.0890 0.8465
Volume 122.0 Å³ per formula unit, formation energy -18 kcal/mol

### Ba2BiV3O11
Space group P2_1/c (No. 14), 68 atoms in the conventional cell
Cell: a = 5.643 Å, b = 7.746 Å, c = 24.528 Å, β = 103.31 °
Ba ×4 at 0.2251 0.2454 0.4726
Ba ×4 at 0.1094 0.7363 0.8650
V ×4 at 0.3532 0.9799 0.5912
V ×4 at 0.0580 0.2366 0.7996
V ×4 at 0.6794 0.0168 0.9089
Bi ×4 at 0.4955 0.9988 0.7536
O ×4 at 0.6621 0.2473 0.9175
O ×4 at 0.6707 0.5558 0.3423
O ×4 at 0.0491 0.4507 0.5550
O ×4 at 0.0860 0.4344 0.0579
O ×4 at 0.5291 0.4258 0.5616
O ×4 at 0.2425 0.3023 0.7539
O ×4 at 0.5581 0.5585 0.8425
O ×4 at 0.7599 0.2053 0.7561
O ×4 at 0.1742 0.4501 0.3261
O ×4 at 0.0563 0.1219 0.3504
O ×4 at 0.4432 0.5503 0.9435
Volume 260.8 Å³ per formula unit, formation energy -1024 kcal/mol

### AlInS3O12
Space group P3 (No. 143), 102 atoms in the conventional cell
Cell: a = 8.244 Å, c = 21.996 Å
Al ×1 at 0.3333 0.6667 0.3509
Al ×1 at 0.3333 0.6667 0.6334
Al ×1 at 0.3333 0.6667 0.1489
Al ×1 at 0.0000 0.0000 0.6828
Al ×1 at 0.0000 0.0000 0.1954
Al ×1 at 0.0000 0.0000 0.4793
In ×1 at 0.3333 0.6667 0.8419
In ×1 at 0.0000 0.0000 0.9805
In ×1 at 0.6667 0.3333 0.0271
In ×1 at 0.6667 0.3333 0.5271
In ×1 at 0.6667 0.3333 0.3180
In ×1 at 0.6667 0.3333 0.8106
S ×3 at 0.6204 0.6790 0.2519
S ×3 at 0.6236 0.9488 0.7374
S ×3 at 0.2800 0.9919 0.5827
S ×3 at 0.2839 0.2927 0.0932
S ×3 at 0.9601 0.3323 0.9146
S ×3 at 0.9712 0.6364 0.4199
O ×3 at 0.5492 0.7412 0.3027
O ×3 at 0.5708 0.8054 0.7848
O ×3 at 0.1344 0.6507 0.6817
O ×3 at 0.1488 0.4756 0.1958
O ×3 at 0.1610 0.9621 0.6348
O ×3 at 0.1795 0.1924 0.1471
O ×3 at 0.7713 0.9389 0.0384
O ×3 at 0.8085 0.8106 0.5264
O ×3 at 0.8821 0.3379 0.9739
O ×3 at 0.9012 0.5310 0.4768
O ×3 at 0.4309 0.2525 0.3741
O ×3 at 0.4310 0.1887 0.8688
O ×3 at 0.3897 0.5150 0.3997
O ×3 at 0.4310 0.9059 0.8968
O ×3 at 0.3181 0.8370 0.5797
O ×3 at 0.3504 0.4926 0.0993
O ×3 at 0.9670 0.7928 0.7279
O ×3 at 0.9892 0.1789 0.2460
O ×3 at 0.0550 0.2228 0.9201
O ×3 at 0.0359 0.8348 0.4295
O ×3 at 0.7374 0.1811 0.0878
O ×3 at 0.7161 0.5460 0.5903
O ×3 at 0.5873 0.4898 0.2629
O ×3 at 0.5824 0.0945 0.7564
Volume 215.8 Å³ per formula unit, formation energy -751 kcal/mol

### Li3VF6
Space group C2/c (No. 15), 120 atoms in the conventional cell
Cell: a = 14.191 Å, b = 8.579 Å, c = 10.020 Å, β = 96.55 °
Li ×4 at 0.5000 0.3112 0.2500
Li ×8 at 0.6401 0.3522 0.7757
Li ×8 at 0.5234 0.1492 0.5292
Li ×8 at 0.7981 0.8555 0.0699
Li ×8 at 0.3315 0.1950 0.4524
V ×8 at 0.6627 0.0013 0.2931
V ×4 at 0.0000 0.0000 0.0000
F ×8 at 0.9273 0.9951 0.3291
F ×8 at 0.7414 0.8457 0.8923
F ×8 at 0.4091 0.1596 0.3068
F ×8 at 0.2663 0.1640 0.6135
F ×8 at 0.4024 0.1625 0.8075
F ×8 at 0.7516 0.0216 0.1550
F ×8 at 0.5785 0.3380 0.9397
F ×8 at 0.4264 0.3279 0.0680
F ×8 at 0.4193 0.0148 0.5614
Volume 101.0 Å³ per formula unit, formation energy -741 kcal/mol

# Crystal structures (±5 kJ/mol per atom)

### C8H16N4O8Si
Space group P2_1/c (No. 14), 148 atoms in the conventional cell
Cell: a = 7.329 Å, b = 6.849 Å, c = 26.351 Å, β = 93.69 °
Si ×4 at 0.0150 0.8360 0.8877
H ×4 at 0.6882 0.7412 0.8821
H ×4 at 0.0386 0.6366 0.9685
H ×4 at 0.1669 0.7914 0.8067
H ×4 at 0.7983 0.2609 0.7854
H ×4 at 0.6186 0.8609 0.9940
H ×4 at 0.0455 0.1875 0.9145
H ×4 at 0.0590 0.4924 0.9142
H ×4 at 0.7440 0.8641 0.8268
H ×4 at 0.4366 0.4026 0.9115
H ×4 at 0.9398 0.0500 0.9607
H ×4 at 0.1116 0.4244 0.7658
H ×4 at 0.3310 0.7986 0.8579
H ×4 at 0.6125 0.6193 0.9708
H ×4 at 0.3185 0.3969 0.8010
H ×4 at 0.4588 0.1944 0.8747
H ×4 at 0.5814 0.2832 0.7550
C ×4 at 0.1384 0.1640 0.8012
C ×4 at 0.7919 0.7540 0.8543
C ×4 at 0.6588 0.5102 0.8014
C ×4 at 0.9474 0.0706 0.9198
C ×4 at 0.3755 0.7779 0.9610
C ×4 at 0.0979 0.6314 0.9316
C ×4 at 0.2048 0.8656 0.8425
C ×4 at 0.6877 0.2803 0.9171
N ×4 at 0.5524 0.7517 0.9743
N ×4 at 0.1936 0.3433 0.7900
N ×4 at 0.5174 0.3027 0.8959
N ×4 at 0.6812 0.3383 0.7792
O ×4 at 0.8101 0.5687 0.8290
O ×4 at 0.2952 0.6179 0.9403
O ×4 at 0.7691 0.1239 0.8976
O ×4 at 0.2591 0.0642 0.8313
O ×4 at 0.2900 0.9311 0.9653
O ×4 at 0.5171 0.6069 0.7976
O ×4 at 0.9899 0.0930 0.7866
O ×4 at 0.7611 0.3889 0.9491
Volume 330.0 Å³ per formula unit, formation energy -2055 kJ/mol

### LiScAs2O7
Space group C2 (No. 5), 22 atoms in the conventional cell
Cell: a = 6.751 Å, b = 8.511 Å, c = 4.840 Å, β = 103.87 °
Li ×2 at 0.0000 0.2493 0.5000
Sc ×2 at 0.0000 0.6293 0.5000
As ×4 at 0.7166 0.4632 0.9093
O ×4 at 0.8888 0.4453 0.2184
O ×4 at 0.1775 0.7908 0.7501
O ×2 at 0.0000 0.0333 0.0000
O ×4 at 0.2523 0.6069 0.3113
Volume 135.0 Å³ per formula unit, formation energy -2412 kJ/mol

### NaLa2TaO6
Space group P2_1/c (No. 14), 20 atoms in the conventional cell
Cell: a = 5.661 Å, b = 5.972 Å, c = 9.800 Å, β = 124.29 °
Na ×2 at 0.0000 0.5000 0.0000
La ×4 at 0.7707 0.0618 0.7539
Ta ×2 at 0.5000 0.5000 0.5000
O ×4 at 0.7374 0.7221 0.0683
O ×4 at 0.6135 0.0510 0.2296
O ×4 at 0.8372 0.3249 0.5508
Volume 136.9 Å³ per formula unit, formation energy -3258 kJ/mol

### NaLaInPS2O12
Space group P1 (No. 1), 108 atoms in the conventional cell
Cell: a = 8.529 Å, b = 8.614 Å, c = 22.898 Å, α = 89.34 °, β = 89.72 °, γ = 60.97 °
Na: neighbours 6 to 7 O at 2.25–3.03 Å
La: neighbours 8 to 10 O at 2.27–3.39 Å, 0 to 1 P at 2.97 Å
In: neighbours 6 O at 2.00–2.30 Å
P: neighbours 4 O at 1.50–1.58 Å, 0 to 1 La at 2.97 Å
S: neighbours 4 O at 1.44–1.51 Å
O: neighbours 0 to 1 P at 1.50–1.58 Å, 0 to 1 In at 2.00–2.30 Å, 0 to 2 La at 2.27–3.39 Å, 0 to 1 S at 1.44–1.51 Å, 0 to 1 Na at 2.25–3.03 Å
Volume 245.1 Å³ per formula unit, formation energy -4011 kJ/mol

### PdPtMo3N
Space group P2_13 (No. 198), 24 atoms in the conventional cell
Cell: a = 6.810 Å
Mo ×12 at 0.1235 0.8006 0.0481
Pd ×4 at 0.6915 0.3085 0.8085
Pt ×4 at 0.0601 0.9399 0.4399
N ×4 at 0.3745 0.6255 0.1255
Volume 78.9 Å³ per formula unit, formation energy -185 kJ/mol

### Na2La2Al2SiS5O24
Space group P1 (No. 1), 108 atoms in the conventional cell
Cell: a = 8.225 Å, b = 8.396 Å, c = 24.150 Å, α = 89.45 °, β = 89.79 °, γ = 61.50 °
Na: neighbours 5 to 8 O at 2.14–3.02 Å
La: neighbours 7 to 9 O at 2.15–3.39 Å, 0 to 1 Si at 2.99 Å
Al: neighbours 4 to 6 O at 1.67–2.04 Å
Si: neighbours 4 O at 1.60–1.66 Å, 0 to 1 La at 2.99 Å
S: neighbours 4 O at 1.42–1.54 Å
O: neighbours 0 to 1 Si at 1.60–1.66 Å, 0 to 2 La at 2.15–3.39 Å, 0 to 1 Na at 2.14–3.02 Å, 0 to 1 S at 1.42–1.54 Å, 0 to 1 Al at 1.67–2.04 Å
Volume 488.5 Å³ per formula unit, formation energy -8286 kJ/mol